# Mixtures of solids and their lowest-energy products at 0 K (calculated, machine-learned potential)

2 PbS + SiS2 -> Pb2SiS4
Formation energies (kcal/mol): PbS -23; SiS2 -54; Pb2SiS4 -105.
ΔE = 1×(-105) − 2×(-23) − 1×(-54) = -5 ± 4 kcal/mol

18 PdTe + 36 Cs2Te -> 13 Cs5Te3 + 7 CsTe + 2 Pd9Te4
Formation energies (kcal/mol): PdTe -17.93; Cs2Te -84.74; Cs5Te3 -222.33; CsTe -50.19; Pd9Te4 -111.39.
ΔE = 13×(-222.33) + 7×(-50.19) + 2×(-111.39) − 18×(-17.93) − 36×(-84.74) ≈ -91 ± 30 kcal/mol

* * *

PbS2 + Ho2S3 -> S + PbHo2S4   -2 ± 6 kcal/mol
3 ReO2 + 4 Tm -> 3 Re + 2 Tm2O3   -588 ± 6 kcal/mol
PrN + Y -> Pr + YN   -18 ± 6 kcal/mol
2 EuCl3 + 3 Sr -> 2 Eu + 3 SrCl2   -157 ± 5 kcal/mol
PrBr3 + DyBr3: no products of lower energy found
2 BiI3 + 3 RbI -> Rb3Bi2I9   -7 ± 2 kcal/mol

* * *

# Crystal structures of Pb2Sb2O7 (±7 kJ/mol)

A) Ima2, 151.8 Å³ per formula unit, energy above the lowest 0.0 kJ/mol
   Sb: 6 O at 1.92–2.03 Å
   Pb: 6 to 8 O at 2.36–2.88 Å
   O: 1 to 2 Sb at 1.92–2.03 Å, 1 to 3 Pb at 2.36–2.88 Å
B) Cm, 145.3 Å³ per formula unit, energy above the lowest 103.9 kJ/mol
   Sb: 6 to 7 O at 1.93–2.16 Å
   Pb: 7 to 8 O at 2.17–2.91 Å
   O: 0 to 2 Sb at 1.93–2.16 Å, 2 to 4 Pb at 2.17–2.91 Å
C) Fd-3m, 149.7 Å³ per formula unit, energy above the lowest 92.0 kJ/mol
   Sb: 6 O at 2.00 Å
   Pb: 8 O at 2.30–2.71 Å
   O: 0 to 2 Sb at 2.00 Å, 2 to 4 Pb at 2.30–2.71 Å

* * *

# Relaxed crystal structure (±0.03 eV/atom)

### PbSbClO2
Space group Cmcm (No. 63), 20 atoms in the conventional cell
Cell: a = 5.569 Å, b = 12.100 Å, c = 5.413 Å
Sb ×4 at 0.5000 0.4196 0.7500; neighbours 4 O at 2.09 Å
Pb ×4 at 0.5000 0.1189 0.7500; neighbours 4 O at 2.49 Å, 4 Cl at 3.10–3.24 Å
Cl ×4 at 0.5000 0.2446 0.2500; neighbours 4 Pb at 3.10–3.24 Å
O ×8 at 0.7271 0.5000 0.0000; neighbours 2 Sb at 2.09 Å, 2 Pb at 2.49 Å
Volume 91.2 Å³ per formula unit, formation energy -1.420 eV/atom

* * *

# Pb4ESb3O13 in R3m (No. 160): E = Al, Ga and In (±0.7 kcal/mol per atom)

compound     a (Å)  c (Å)   volume per formula unit (Å³)  E–O distance (Å)  energy of formation (kcal/mol)
Pb4AlSb3O13  7.357  17.719  276.8                         1.93              -839
Pb4GaSb3O13  7.386  17.861  281.3                         1.99              -774
Pb4InSb3O13  7.461  18.207  292.6                         2.14              -762

* * *

# Relaxed crystal structures (±5 kJ/mol per atom)

Pb4FeSb6S14
Space group P2_1/c (No. 14), 50 atoms in the conventional cell
Cell: a = 3.998 Å, b = 19.005 Å, c = 15.593 Å, β = 91.69 °
Fe ×2 at 0.0000 0.0000 0.5000; neighbours 6 S at 2.37–2.65 Å
Sb ×4 at 0.5949 0.4367 0.1819; neighbours 4 S at 2.45–2.90 Å
Sb ×4 at 0.3756 0.4521 0.6022; neighbours 3 S at 2.46–2.56 Å
Sb ×4 at 0.6101 0.6592 0.6304; neighbours 4 S at 2.44–2.90 Å
Pb ×4 at 0.0294 0.8622 0.6825; neighbours 8 S at 2.91–3.49 Å
Pb ×4 at 0.0542 0.7607 0.9249; neighbours 7 S at 2.85–3.33 Å
S ×4 at 0.0805 0.7964 0.2230; neighbours 2 Sb at 2.49–2.73 Å, 2 Pb at 3.08–3.33 Å
S ×4 at 0.0238 0.5039 0.2845; neighbours 2 Sb at 2.56–2.64 Å, 1 Pb at 3.00 Å
S ×4 at 0.0451 0.8991 0.0029; neighbours 2 Sb at 2.52–2.90 Å, 1 Pb at 2.90 Å
S ×4 at 0.5661 0.7306 0.0507; neighbours 1 Sb at 2.44 Å, 4 Pb at 2.85–3.49 Å
S ×4 at 0.9886 0.6061 0.9196; neighbours 1 Fe at 2.37 Å, 2 Sb at 2.47–2.90 Å, 1 Pb at 2.95 Å
S ×4 at 0.5179 0.9566 0.5957; neighbours 1 Sb at 2.45 Å, 2 Fe at 2.61–2.65 Å, 2 Pb at 3.00 Å
S ×4 at 0.5457 0.8421 0.8165; neighbours 1 Sb at 2.46 Å, 4 Pb at 2.91–3.05 Å
Volume 592.2 Å³ per formula unit, formation energy -945 kJ/mol

Ti2MnCo
Space group Fm-3m (No. 225), 16 atoms in the conventional cell
Cell: a = 5.950 Å
Ti ×8 at 0.7500 0.7500 0.2500; neighbours 4 Mn at 2.58 Å, 4 Co at 2.58 Å, 6 Ti at 2.97 Å
Mn ×4 at 0.0000 0.0000 0.0000; neighbours 8 Ti at 2.58 Å, 6 Co at 2.97 Å
Co ×4 at 0.5000 0.5000 0.5000; neighbours 8 Ti at 2.58 Å, 6 Mn at 2.97 Å
Volume 52.7 Å³ per formula unit, formation energy -131 kJ/mol

CaMg6Ni
Space group Amm2 (No. 38), 16 atoms in the conventional cell
Cell: a = 4.801 Å, b = 6.181 Å, c = 12.237 Å
Ca ×2 at 0.5000 0.5000 0.2994; neighbours 10 Mg at 3.11–3.75 Å, 2 Ni at 3.22 Å
Mg ×4 at 0.5000 0.2561 0.0774; neighbours 2 Ni at 2.89 Å, 7 Mg at 2.91–3.18 Å, 2 Ca at 3.11–3.75 Å
Mg ×2 at 0.5000 0.0000 0.3486; neighbours 8 Mg at 3.07–3.18 Å, 2 Ca at 3.15 Å
Mg ×4 at 0.0000 0.7549 0.4432; neighbours 1 Ni at 2.68 Å, 8 Mg at 2.91–3.48 Å, 2 Ca at 3.37 Å
Mg ×2 at 0.0000 0.0000 0.1871; neighbours 10 Mg at 3.11–3.48 Å, 2 Ni at 3.19 Å
Ni ×2 at 0.0000 0.5000 0.1241; neighbours 8 Mg at 2.68–3.19 Å, 2 Ca at 3.22 Å
Volume 181.6 Å³ per formula unit, formation energy 52 kJ/mol

NaCNO2
Space group P2_1/c (No. 14), 20 atoms in the conventional cell
Cell: a = 4.528 Å, b = 10.015 Å, c = 6.481 Å, β = 90.22 °
Na ×4 at 0.7225 0.7502 0.9998; neighbours 4 O at 2.32–2.40 Å, 2 N at 2.48 Å
C ×4 at 0.2366 0.9653 0.2503; neighbours 2 O at 1.22–1.35 Å, 1 N at 1.29 Å
N ×4 at 0.0315 0.8756 0.2507; neighbours 1 C at 1.29 Å, 2 Na at 2.48 Å
O ×4 at 0.5940 0.3545 0.2506; neighbours 1 C at 1.35 Å, 2 Na at 2.40 Å
O ×4 at 0.7044 0.5841 0.2494; neighbours 1 C at 1.22 Å, 2 Na at 2.32 Å
Volume 73.5 Å³ per formula unit, formation energy -323 kJ/mol

Er3Cu4Ge4
Space group Immm (No. 71), 22 atoms in the conventional cell
Cell: a = 4.138 Å, b = 6.578 Å, c = 13.704 Å
Er ×4 at 0.5000 0.5000 0.8702; neighbours 6 Cu at 2.95–3.03 Å, 8 Ge at 2.95–3.50 Å, 5 Er at 3.56–4.14 Å
Er ×2 at 0.5000 0.0000 0.0000; neighbours 6 Ge at 2.90–2.96 Å, 8 Cu at 3.35 Å, 6 Er at 3.74–4.14 Å
Cu ×8 at 0.0000 0.8094 0.8310; neighbours 4 Ge at 2.44–2.57 Å, 3 Cu at 2.51–3.13 Å, 5 Er at 2.95–3.35 Å
Ge ×4 at 0.0000 0.3082 0.0000; neighbours 2 Cu at 2.44 Å, 1 Ge at 2.52 Å, 6 Er at 2.90–3.01 Å
Ge ×4 at 0.5000 0.0000 0.7837; neighbours 6 Cu at 2.50–2.57 Å, 5 Er at 2.95–3.50 Å
Volume 186.5 Å³ per formula unit, formation energy -766 kJ/mol

PdScO3
Space group Imm2 (No. 44), 10 atoms in the conventional cell
Cell: a = 3.065 Å, b = 4.332 Å, c = 9.017 Å
Sc ×2 at 0.5000 0.5000 0.4402; neighbours 6 O at 2.04–2.19 Å
Pd ×2 at 0.5000 0.5000 0.7587; neighbours 6 O at 2.04–2.18 Å
O ×2 at 0.5000 0.0000 0.7901; neighbours 2 Sc at 2.04 Å, 2 Pd at 2.18 Å
O ×2 at 0.5000 0.0000 0.4079; neighbours 2 Pd at 2.04 Å, 2 Sc at 2.19 Å
O ×2 at 0.0000 0.5000 0.6032; neighbours 2 Pd at 2.08 Å, 2 Sc at 2.12 Å
Volume 59.9 Å³ per formula unit, formation energy -969 kJ/mol